# Crystal structures (calculated, ±5 kJ/mol per atom)

ZnSnN2
Space group Pna2_1 (No. 33), 16 atoms in the conventional cell
Cell: a = 5.834 Å, b = 6.730 Å, c = 5.451 Å
Zn ×4 at 0.0828 0.8751 0.9982
Sn ×4 at 0.0871 0.3749 0.9990
N ×4 at 0.0813 0.3757 0.3772
N ×4 at 0.0815 0.8743 0.3757
Volume 53.5 Å³ per formula unit, formation energy -39 kJ/mol

---

V6O11F
Space group Amm2 (No. 38), 36 atoms in the conventional cell
Cell: a = 8.726 Å, b = 6.314 Å, c = 6.577 Å
V ×4 at 0.1819 0.5000 0.4825
V ×2 at 0.5000 0.5000 0.5076
V ×4 at 0.3319 0.5000 0.9735
V ×2 at 0.0000 0.5000 0.0381
O ×4 at 0.3237 0.5000 0.3031
O ×2 at 0.0000 0.5000 0.3072
O ×8 at 0.1642 0.3035 0.0044
O ×4 at 0.5000 0.3050 0.0062
O ×4 at 0.3286 0.5000 0.7026
F ×2 at 0.0000 0.5000 0.6934
Volume 181.2 Å³ per formula unit, formation energy -4419 kJ/mol

---

LaRhGe2
Space group Cmcm (No. 63), 16 atoms in the conventional cell
Cell: a = 4.353 Å, b = 17.166 Å, c = 4.319 Å
La ×4 at 0.0000 0.1079 0.2500
Ge ×4 at 0.0000 0.4593 0.2500
Ge ×4 at 0.5000 0.2500 0.2500
Rh ×4 at 0.0000 0.3193 0.2500
Volume 80.7 Å³ per formula unit, formation energy -355 kJ/mol